# Relaxed crystal structures (computed, ±0.05 eV per atom)

### InNbTe2O8
Space group Pca2_1 (No. 29), 48 atoms in the conventional cell
Cell: a = 7.623 Å, b = 10.767 Å, c = 7.638 Å
Nb ×4 at 0.0313 0.0002 0.5189; neighbours 6 O at 1.82–2.17 Å
In ×4 at 0.9961 0.4871 0.5262; neighbours 7 O at 2.13–2.63 Å
Te ×4 at 0.2925 0.2477 0.6743; neighbours 4 O at 1.88–2.44 Å
Te ×4 at 0.7653 0.2840 0.7672; neighbours 4 O at 1.90–2.06 Å
O ×4 at 0.0822 0.1722 0.5951; neighbours 1 Te at 1.90 Å, 1 Nb at 1.98 Å
O ×4 at 0.0211 0.0393 0.2821; neighbours 2 Nb at 1.86–2.09 Å
O ×4 at 0.2574 0.9473 0.5324; neighbours 2 Nb at 1.82–2.17 Å
O ×4 at 0.4317 0.1774 0.4962; neighbours 1 Te at 1.88 Å, 1 Nb at 2.06 Å
O ×4 at 0.2489 0.3972 0.5443; neighbours 1 Te at 1.92 Å, 2 In at 2.16–2.26 Å
O ×4 at 0.5535 0.3739 0.7247; neighbours 2 Te at 1.91–2.44 Å, 2 In at 2.18–2.63 Å
O ×4 at 0.8142 0.3364 0.5146; neighbours 2 Te at 2.04–2.06 Å, 1 In at 2.14 Å
O ×4 at 0.9366 0.4098 0.7976; neighbours 1 Te at 1.90 Å, 2 In at 2.13–2.28 Å
Volume 156.7 Å³ per formula unit, formation energy -21.99 eV per formula unit

---

### NbPtIn
Space group F-43m (No. 216), 12 atoms in the conventional cell
Cell: a = 6.268 Å
Nb ×4 at 0.0000 0.5000 0.5000; neighbours 4 Pt at 2.71 Å, 4 In at 2.71 Å
In ×4 at 0.7500 0.7500 0.7500; neighbours 4 Nb at 2.71 Å, 6 Pt at 3.13 Å
Pt ×4 at 0.2500 0.2500 0.2500; neighbours 4 Nb at 2.71 Å, 6 In at 3.13 Å
Volume 61.6 Å³ per formula unit, formation energy 0.58 eV per formula unit
Same arrangement of atoms: CrRuIr, TiTaAl, MnCoSi, CrCuB